## Crystal structure (computed, machine-learned potential, ±1.2 kcal/mol per atom)

NdGa
Space group Cmcm (No. 63), 8 atoms in the conventional cell
Cell: a = 4.399 Å, b = 11.165 Å, c = 4.158 Å
Nd ×4 at 0.5000 0.6414 0.7500; neighbours 7 Ga at 3.13–3.24 Å, 10 Nd at 3.78–4.40 Å
Ga ×4 at 0.5000 0.9287 0.7500; neighbours 2 Ga at 2.62 Å, 7 Nd at 3.13–3.24 Å
Volume 51.1 Å³ per formula unit, formation energy -32 kcal/mol